Mixtures of solids and their lowest-energy products at 0 K (computed, from a machine-learned potential)

PbI2 + DyI3: no products of lower energy found
PtO2 + PdO: no products of lower energy found
CO2 + Rh: no products of lower energy found
Sb2Se3 + Tb2Se3: no products of lower energy found